Crystal structures (computed, ±0.05 eV per atom)

### ReAu3
Space group I4/mmm (No. 139), 8 atoms in the conventional cell
Cell: a = 4.124 Å, c = 7.665 Å
Re ×2 at 0.5000 0.5000 0.5000; neighbours 12 Au at 2.81–2.92 Å
Au ×4 at 0.5000 0.0000 0.7500; neighbours 4 Re at 2.81 Å, 8 Au at 2.81–2.92 Å
Au ×2 at 0.0000 0.0000 0.5000; neighbours 8 Au at 2.81 Å, 4 Re at 2.92 Å
Volume 65.2 Å³ per formula unit, formation energy 2.46 eV per formula unit

### TiSb
Space group P6_3/mmc (No. 194), 4 atoms in the conventional cell
Cell: a = 4.004 Å, c = 6.239 Å
Ti ×2 at 0.0000 0.0000 0.0000; neighbours 6 Sb at 2.79 Å, 2 Ti at 3.12 Å
Sb ×2 at 0.3333 0.6667 0.2500; neighbours 6 Ti at 2.79 Å
Volume 43.3 Å³ per formula unit, formation energy -1.15 eV per formula unit

### MnIr
Space group R-3m (No. 166), 6 atoms in the conventional cell
Cell: a = 2.731 Å, c = 12.744 Å
Mn ×3 at 0.6667 0.3333 0.8333; neighbours 6 Ir at 2.65 Å, 6 Mn at 2.73 Å
Ir ×3 at 0.3333 0.6667 0.6667; neighbours 6 Mn at 2.65 Å, 6 Ir at 2.73 Å
Volume 27.4 Å³ per formula unit, formation energy -0.43 eV per formula unit

### Ba3Zn5In2O11
Space group F-43m (No. 216), 168 atoms in the conventional cell
Cell: a = 13.305 Å
Ba ×24 at 0.4560 0.2500 0.2500; neighbours 9 O at 2.74–3.21 Å
Zn ×16 at 0.6671 0.3329 0.1671; neighbours 4 O at 1.91–1.93 Å
Zn ×24 at 0.8308 0.5000 0.5000; neighbours 4 O at 1.94–2.02 Å
In ×16 at 0.4152 0.0848 0.9152; neighbours 6 O at 2.16–2.21 Å
O ×16 at 0.0923 0.4077 0.4077; neighbours 3 Zn at 2.02 Å, 3 Ba at 3.04 Å
O ×48 at 0.4154 0.2531 0.5846; neighbours 2 Zn at 1.93 Å, 1 In at 2.16 Å, 2 Ba at 2.79 Å
O ×16 at 0.5815 0.4185 0.5815; neighbours 3 In at 2.21 Å, 3 Ba at 3.21 Å
O ×4 at 0.2500 0.2500 0.2500; neighbours 6 Ba at 2.74 Å
O ×4 at 0.7500 0.2500 0.2500; neighbours 4 Zn at 1.91 Å
Volume 294.4 Å³ per formula unit, formation energy -46.24 eV per formula unit

* * *

Crystal structures (±0.7 kcal/mol per atom)

### LiSnVO4
Space group P4_322 (No. 95), 28 atoms in the conventional cell
Cell: a = 5.952 Å, c = 8.605 Å
Li ×4 at 0.0000 0.2351 0.0000; neighbours 6 O at 2.02–2.16 Å
V ×4 at 0.2428 0.5000 0.2500; neighbours 6 O at 1.95–2.06 Å
Sn ×4 at 0.2503 0.2503 0.6250; neighbours 4 O at 1.94–1.97 Å
O ×8 at 0.0188 0.2607 0.2481; neighbours 1 Sn at 1.94 Å, 1 V at 1.95 Å, 2 Li at 2.02–2.14 Å
O ×8 at 0.2621 0.4854 0.0117; neighbours 1 Sn at 1.97 Å, 2 V at 2.03–2.06 Å, 1 Li at 2.16 Å
Volume 76.2 Å³ per formula unit, formation energy -354 kcal/mol

---

### AlCl3O6
Space group R-3c (No. 167), 60 atoms in the conventional cell
Cell: a = 11.073 Å, c = 8.524 Å
Al ×6 at 0.0000 0.0000 0.5000; neighbours 6 O at 1.89 Å
Cl ×18 at 0.7970 0.0000 0.2500; neighbours 2 O at 1.57 Å
O ×36 at 0.8357 0.9221 0.3776; neighbours 1 Cl at 1.57 Å, 1 Al at 1.89 Å
Volume 150.9 Å³ per formula unit, formation energy -144 kcal/mol

---

### TcC5ClO5
Space group Pnma (No. 62), 48 atoms in the conventional cell
Cell: a = 11.392 Å, b = 11.395 Å, c = 5.905 Å
Tc ×4 at 0.8766 0.7500 0.0542; neighbours 5 C at 1.92–2.02 Å, 1 Cl at 2.48 Å
C ×8 at 0.9763 0.6236 0.1943; neighbours 1 O at 1.13 Å, 1 Tc at 2.01 Å
C ×8 at 0.7728 0.8753 0.9176; neighbours 1 O at 1.13 Å, 1 Tc at 2.02 Å
C ×4 at 0.9746 0.7500 0.7904; neighbours 1 O at 1.15 Å, 1 Tc at 1.92 Å
Cl ×4 at 0.7487 0.7500 0.3943; neighbours 1 Tc at 2.48 Å
O ×8 at 0.0310 0.5494 0.2662; neighbours 1 C at 1.13 Å
O ×8 at 0.7157 0.9463 0.8417; neighbours 1 C at 1.13 Å
O ×4 at 0.0340 0.7500 0.6337; neighbours 1 C at 1.15 Å
Volume 191.6 Å³ per formula unit, formation energy -245 kcal/mol